Crystal structures (computed, from a machine-learned potential, ±5 kJ/mol per atom)

### NaMgFeS2O8
Space group P1 (No. 1), 13 atoms in the conventional cell
Cell: a = 5.090 Å, b = 5.092 Å, c = 8.365 Å, α = 74.84 °, β = 79.17 °, γ = 61.88 °
Na ×1 at 0.0163 0.1366 0.6194; neighbours 5 O at 2.24–2.78 Å
Mg ×1 at 0.7245 0.8138 0.3921; neighbours 4 O at 2.05–2.33 Å
Fe ×1 at 0.0001 0.0383 0.0036; neighbours 6 O at 2.06–2.22 Å
S ×1 at 0.6765 0.7623 0.7931; neighbours 4 O at 1.45–1.49 Å
S ×1 at 0.3048 0.3067 0.2044; neighbours 4 O at 1.45–1.50 Å
O ×1 at 0.7832 0.8648 0.9026; neighbours 1 S at 1.45 Å, 1 Fe at 2.09 Å, 1 Na at 2.78 Å
O ×1 at 0.2125 0.2505 0.0685; neighbours 1 S at 1.45 Å, 1 Fe at 2.06 Å
O ×1 at 0.7424 0.8918 0.6169; neighbours 1 S at 1.49 Å, 1 Mg at 2.05 Å, 1 Na at 2.27 Å
O ×1 at 0.2577 0.1244 0.3660; neighbours 1 S at 1.48 Å, 1 Mg at 2.16 Å, 1 Na at 2.24 Å
O ×1 at 0.3517 0.8686 0.8218; neighbours 1 S at 1.47 Å, 1 Fe at 2.11 Å, 1 Na at 2.31 Å
O ×1 at 0.8265 0.4301 0.8152; neighbours 1 S at 1.47 Å, 1 Fe at 2.11 Å, 1 Na at 2.28 Å
O ×1 at 0.6374 0.1960 0.1876; neighbours 1 S at 1.50 Å, 1 Fe at 2.15 Å, 1 Mg at 2.15 Å
O ×1 at 0.1470 0.6357 0.2090; neighbours 1 S at 1.49 Å, 1 Fe at 2.22 Å, 1 Mg at 2.33 Å
Volume 184.1 Å³ per formula unit, formation energy -2085 kJ/mol

### MgEuGa3
Space group I-4m2 (No. 119), 10 atoms in the conventional cell
Cell: a = 4.319 Å, c = 11.340 Å
Eu ×2 at 0.0000 0.0000 0.5000; neighbours 12 Ga at 3.30–3.56 Å, 4 Mg at 3.56 Å, 4 Eu at 4.32 Å
Mg ×2 at 0.5000 0.0000 0.7500; neighbours 8 Ga at 2.68–3.05 Å, 4 Eu at 3.56 Å
Ga ×4 at 0.5000 0.5000 0.6095; neighbours 3 Ga at 2.48–2.68 Å, 2 Mg at 2.68 Å, 4 Eu at 3.30 Å
Ga ×2 at 0.0000 0.5000 0.7500; neighbours 4 Ga at 2.68 Å, 4 Mg at 3.05 Å, 4 Eu at 3.56 Å
Volume 105.8 Å³ per formula unit, formation energy -228 kJ/mol

### Xe2NO2F13
Space group C2/m (No. 12), 72 atoms in the conventional cell
Cell: a = 15.825 Å, b = 7.457 Å, c = 8.639 Å, β = 95.74 °
Xe ×4 at 0.1549 0.0000 0.2897; neighbours 6 F at 1.86–2.04 Å
Xe ×4 at 0.1018 0.5000 0.7782; neighbours 7 F at 1.85–2.20 Å
N ×4 at 0.1964 0.0000 0.7843; neighbours 2 O at 1.11 Å
O ×4 at 0.2666 0.0000 0.8116; neighbours 1 N at 1.11 Å
O ×4 at 0.1261 0.0000 0.7577; neighbours 1 N at 1.11 Å
F ×8 at 0.2068 0.6746 0.7239; neighbours 1 Xe at 2.20 Å
F ×8 at 0.4504 0.1735 0.3610; neighbours 1 Xe at 1.90 Å
F ×4 at 0.4468 0.5000 0.8404; neighbours 1 Xe at 1.87 Å
F ×8 at 0.3889 0.1733 0.0574; neighbours 1 Xe at 1.91 Å
F ×8 at 0.1330 0.2489 0.2942; neighbours 1 Xe at 1.89 Å
F ×4 at 0.0716 0.0000 0.4275; neighbours 1 Xe at 1.86 Å
F ×4 at 0.2176 0.0000 0.4999; neighbours 1 Xe at 1.98 Å
F ×4 at 0.3116 0.5000 0.9320; neighbours 1 Xe at 2.04 Å
F ×4 at 0.4919 0.0000 0.8352; neighbours 1 Xe at 1.85 Å
Volume 253.6 Å³ per formula unit, formation energy -858 kJ/mol

### Ba3Er
Space group I4/mmm (No. 139), 8 atoms in the conventional cell
Cell: a = 5.971 Å, c = 11.207 Å
Ba ×4 at 0.0000 0.5000 0.2500; neighbours 4 Er at 4.09 Å, 8 Ba at 4.09–4.22 Å
Ba ×2 at 0.0000 0.0000 0.5000; neighbours 8 Ba at 4.09 Å, 4 Er at 4.22 Å
Er ×2 at 0.0000 0.0000 0.0000; neighbours 12 Ba at 4.09–4.22 Å
Volume 199.8 Å³ per formula unit, formation energy 100 kJ/mol

### NaH6PO6
Space group P2_12_12_1 (No. 19), 56 atoms in the conventional cell
Cell: a = 6.545 Å, b = 7.164 Å, c = 11.267 Å
Na ×4 at 0.2165 0.6082 0.9201; neighbours 6 O at 2.30–2.49 Å
P ×4 at 0.0433 0.2833 0.1520; neighbours 4 O at 1.49–1.59 Å
H ×4 at 0.0171 0.5929 0.1495; neighbours 1 O at 1.00 Å
H ×4 at 0.7761 0.2660 0.0358; neighbours 1 O at 1.01 Å
H ×4 at 0.3575 0.0279 0.1807; neighbours 1 O at 0.98 Å
H ×4 at 0.3771 0.8505 0.2567; neighbours 1 O at 0.97 Å
H ×4 at 0.0918 0.9682 0.0048; neighbours 1 O at 0.97 Å
H ×4 at 0.0105 0.9324 0.8784; neighbours 1 O at 0.97 Å
O ×4 at 0.0545 0.2764 0.2842; neighbours 1 P at 1.49 Å, 1 Na at 2.30 Å
O ×4 at 0.1959 0.1635 0.0863; neighbours 1 P at 1.51 Å
O ×4 at 0.0703 0.4859 0.1009; neighbours 1 H at 1.00 Å, 1 P at 1.57 Å, 1 Na at 2.41 Å
O ×4 at 0.8180 0.2219 0.1171; neighbours 1 H at 1.01 Å, 1 P at 1.59 Å, 1 Na at 2.49 Å
O ×4 at 0.4556 0.9546 0.2268; neighbours 2 H at 0.97 Å, 1 Na at 2.42 Å
O ×4 at 0.0210 0.8758 0.9566; neighbours 2 H at 0.97 Å, 2 Na at 2.34–2.43 Å
Volume 132.1 Å³ per formula unit, formation energy -2214 kJ/mol

### SrSi6
Space group Cmcm (No. 63), 28 atoms in the conventional cell
Cell: a = 4.470 Å, b = 10.208 Å, c = 11.632 Å
Sr ×4 at 0.5000 0.2285 0.2500; neighbours 18 Si at 3.15–3.52 Å, 2 Sr at 4.47 Å
Si ×8 at 0.0000 0.0233 0.1012; neighbours 4 Si at 2.40–2.44 Å, 3 Sr at 3.47–3.52 Å
Si ×8 at 0.0000 0.2474 0.4621; neighbours 4 Si at 2.37–2.40 Å, 3 Sr at 3.33–3.36 Å
Si ×8 at 0.5000 0.0569 0.6475; neighbours 4 Si at 2.37–2.44 Å, 3 Sr at 3.15–3.35 Å
Volume 132.7 Å³ per formula unit, formation energy -50 kJ/mol


Crystal structures (±1.2 kcal/mol per atom)

### CeAgGe
Space group P6_3mc (No. 186), 6 atoms in the conventional cell
Cell: a = 4.525 Å, c = 7.688 Å
Ce ×2 at 0.0000 0.0000 0.7575; neighbours 6 Ge at 3.09–3.42 Å, 6 Ag at 3.16–3.33 Å, 8 Ce at 3.84–4.53 Å
Ag ×2 at 0.6667 0.3333 0.4885; neighbours 3 Ge at 2.65 Å, 6 Ce at 3.16–3.33 Å
Ge ×2 at 0.6667 0.3333 0.0440; neighbours 3 Ag at 2.65 Å, 6 Ce at 3.09–3.42 Å
Volume 68.2 Å³ per formula unit, formation energy -47 kcal/mol

### Lu3CrS6
Space group Pnnm (No. 58), 40 atoms in the conventional cell
Cell: a = 13.016 Å, b = 15.689 Å, c = 3.675 Å
Lu ×4 at 0.0482 0.7783 0.5000; neighbours 8 S at 2.70–2.85 Å
Lu ×4 at 0.2559 0.5993 0.5000; neighbours 8 S at 2.68–3.06 Å
Lu ×4 at 0.8177 0.6478 0.5000; neighbours 7 S at 2.64–2.80 Å
Cr ×2 at 0.5000 0.0000 0.5000; neighbours 6 S at 2.40–2.43 Å
Cr ×2 at 0.5000 0.5000 0.5000; neighbours 6 S at 2.33–2.46 Å
S ×4 at 0.6198 0.6104 0.5000; neighbours 1 Cr at 2.33 Å, 3 Lu at 2.64–2.70 Å
S ×4 at 0.6880 0.7897 0.5000; neighbours 5 Lu at 2.68–2.80 Å
S ×4 at 0.6826 0.0206 0.5000; neighbours 1 Cr at 2.40 Å, 4 Lu at 2.71–2.80 Å
S ×4 at 0.0211 0.5993 0.5000; neighbours 2 Cr at 2.43 Å, 3 Lu at 2.75–3.06 Å
S ×4 at 0.6054 0.2532 0.5000; neighbours 5 Lu at 2.67–2.94 Å
S ×4 at 0.9157 0.9228 0.5000; neighbours 2 Cr at 2.46 Å, 3 Lu at 2.80–2.85 Å
Volume 187.6 Å³ per formula unit, formation energy -458 kcal/mol

### Gd2IrRh
Space group Fm-3m (No. 225), 16 atoms in the conventional cell
Cell: a = 6.856 Å
Gd ×8 at 0.2500 0.7500 0.7500; neighbours 4 Rh at 2.97 Å, 4 Ir at 2.97 Å, 18 Gd at 3.43–4.85 Å
Ir ×4 at 0.0000 0.5000 0.0000; neighbours 8 Gd at 2.97 Å, 6 Rh at 3.43 Å
Rh ×4 at 0.5000 0.5000 0.0000; neighbours 8 Gd at 2.97 Å, 6 Ir at 3.43 Å
Volume 80.6 Å³ per formula unit, formation energy -67 kcal/mol